# Relaxed crystal structure (computed, ±3 kJ/mol per atom)

Li2VOF3
Space group Pc (No. 7), 14 atoms in the conventional cell
Cell: a = 5.855 Å, b = 4.911 Å, c = 5.353 Å, β = 117.06 °
Li ×2 at 0.4227 0.7658 0.5456; neighbours 4 F at 1.86–2.00 Å
Li ×2 at 0.6851 0.2351 0.7551; neighbours 3 F at 1.87–2.16 Å, 2 O at 2.01–2.05 Å
V ×2 at 0.9903 0.7751 0.9811; neighbours 2 O at 1.85–1.90 Å, 4 F at 2.01–2.07 Å
O ×2 at 0.8662 0.9518 0.6387; neighbours 2 V at 1.85–1.90 Å, 2 Li at 2.01–2.05 Å
F ×2 at 0.3570 0.0976 0.6678; neighbours 3 Li at 1.86–2.00 Å, 1 V at 2.01 Å
F ×2 at 0.6490 0.5863 0.8700; neighbours 3 Li at 1.86–2.16 Å, 1 V at 2.03 Å
F ×2 at 0.1141 0.4382 0.8547; neighbours 1 Li at 1.91 Å, 2 V at 2.04–2.07 Å
Volume 68.5 Å³ per formula unit, formation energy -2007 kJ/mol